Crystal structures (computed, machine-learned potential, ±5 kJ/mol per atom)

### PrNi4Al
Space group Cmmm (No. 65), 12 atoms in the conventional cell
Cell: a = 5.088 Å, b = 8.480 Å, c = 4.037 Å
Pr ×2; neighbours 14 Ni at 2.81–3.19 Å, 4 Al at 3.25 Å, 6 Pr at 4.04–4.94 Å
Al ×2; neighbours 8 Ni at 2.47 Å, 4 Pr at 3.25 Å
Ni ×4; neighbours 2 Al at 2.47 Å, 7 Ni at 2.48–2.89 Å, 3 Pr at 2.81–2.92 Å
Ni ×4; neighbours 2 Al at 2.47 Å, 6 Ni at 2.48–2.54 Å, 4 Pr at 3.19 Å
Volume 87.1 Å³ per formula unit, formation energy -276 kJ/mol

---

### PrNiAl
Space group P-62m (No. 189), 9 atoms in the conventional cell
Cell: a = 7.029 Å, c = 4.041 Å
Pr ×3; neighbours 6 Ni at 2.92–4.07 Å, 6 Al at 3.19–3.27 Å, 6 Pr at 3.64–4.04 Å
Al ×3; neighbours 4 Ni at 2.58–2.79 Å, 2 Al at 2.77 Å, 6 Pr at 3.19–3.27 Å
Ni ×2; neighbours 3 Al at 2.79 Å, 6 Pr at 2.92 Å
Ni ×1; neighbours 6 Al at 2.58 Å, 6 Pr at 2.96–4.07 Å
Volume 57.6 Å³ per formula unit, formation energy -160 kJ/mol
Same arrangement of atoms: SmCuAl

---

### NiPtAl2
Space group P4/mmm (No. 123), 4 atoms in the conventional cell
Cell: a = 4.067 Å, c = 3.185 Å
Al ×2; neighbours 4 Ni at 2.58 Å, 4 Pt at 2.58 Å, 4 Al at 2.88 Å
Ni ×1; neighbours 8 Al at 2.58 Å, 4 Pt at 2.88 Å
Pt ×1; neighbours 8 Al at 2.58 Å, 4 Ni at 2.88 Å, 2 Pt at 3.18 Å
Volume 52.7 Å³ per formula unit, formation energy -305 kJ/mol

---

### NiPt2Al
Space group I4/mmm (No. 139), 8 atoms in the conventional cell
Cell: a = 3.927 Å, c = 6.962 Å
Al ×2; neighbours 8 Pt at 2.62 Å, 4 Ni at 2.78 Å
Ni ×2; neighbours 8 Pt at 2.62 Å, 4 Al at 2.78 Å
Pt ×4; neighbours 4 Al at 2.62 Å, 4 Ni at 2.62 Å, 4 Pt at 2.78 Å
Volume 53.7 Å³ per formula unit, formation energy -258 kJ/mol
Same arrangement of atoms: MnPt2Cu, BaSrCa2, Mg2ZnGa, ScHg2In

---

### Ni3PtAl4
Space group P4/mmm (No. 123), 8 atoms in the conventional cell
Cell: a = 2.908 Å, c = 11.793 Å
Al ×2; neighbours 4 Ni at 2.49 Å, 4 Pt at 2.63 Å, 5 Al at 2.83–2.91 Å
Al ×2; neighbours 8 Ni at 2.50 Å, 6 Al at 2.83–2.91 Å
Ni ×2; neighbours 8 Al at 2.49 Å, 5 Ni at 2.84–2.91 Å, 1 Pt at 3.06 Å
Ni ×1; neighbours 8 Al at 2.50 Å, 6 Ni at 2.84–2.91 Å
Pt ×1; neighbours 8 Al at 2.63 Å, 4 Pt at 2.91 Å, 2 Ni at 3.06 Å
Volume 99.7 Å³ per formula unit, formation energy -560 kJ/mol

---

### NiPtAl2
Space group I-4m2 (No. 119), 8 atoms in the conventional cell
Cell: a = 3.612 Å, c = 8.068 Å
Al ×2; neighbours 4 Pt at 2.55 Å, 4 Al at 2.71 Å, 4 Ni at 2.71 Å
Al ×2; neighbours 4 Ni at 2.55 Å, 4 Al at 2.71 Å, 4 Pt at 2.71 Å
Ni ×2; neighbours 8 Al at 2.55–2.71 Å, 4 Pt at 2.71 Å
Pt ×2; neighbours 8 Al at 2.55–2.71 Å, 4 Ni at 2.71 Å
Volume 52.6 Å³ per formula unit, formation energy -301 kJ/mol
Same arrangement of atoms: MgCuAu2, Mg2CdSn, MnPd2Tl, MgMnIr2

* * *

Crystal structures (±1.5 kcal/mol per atom)

Ni2PtAl3
Space group P4/mmm (No. 123), 6 atoms in the conventional cell
Cell: a = 2.940 Å, c = 8.790 Å
Al ×2 at 0.5000 0.5000 0.1826
Al ×1 at 0.5000 0.5000 0.5000
Ni ×2 at 0.0000 0.0000 0.3385
Pt ×1 at 0.0000 0.0000 0.0000
Volume 76.0 Å³ per formula unit, formation energy −103 kcal/mol

---

PuNiAl
Space group P-62m (No. 189), 9 atoms in the conventional cell
Cell: a = 6.794 Å, c = 3.999 Å
Pu ×3 at 0.4222 0.0000 0.0000
Al ×3 at 0.7660 0.0000 0.5000
Ni ×2 at 0.3333 0.6667 0.5000
Ni ×1 at 0.0000 0.0000 0.0000
Volume 53.3 Å³ per formula unit, formation energy −35 kcal/mol

---

Rh2NiAl
Space group Cm (No. 8), 8 atoms in the conventional cell
Cell: a = 9.117 Å, b = 2.775 Å, c = 4.328 Å, β = 110.91 °
Al ×2 at 0.0055 0.0000 0.9504
Ni ×2 at 0.7445 0.0000 0.3027
Rh ×2 at 0.7558 0.5000 0.8096
Rh ×2 at 0.9940 0.5000 0.4372
Volume 51.2 Å³ per formula unit, formation energy −40 kcal/mol

---

RuNiAl2
Space group Fm-3m (No. 225), 16 atoms in the conventional cell
Cell: a = 5.852 Å
Al ×8 at 0.7500 0.2500 0.2500
Ni ×4 at 0.0000 0.5000 0.0000
Ru ×4 at 0.0000 0.0000 0.0000
Volume 50.1 Å³ per formula unit, formation energy −64 kcal/mol

---

U3Ru2NiAl3
Space group P-62m (No. 189), 9 atoms in the conventional cell
Cell: a = 6.859 Å, c = 3.965 Å
U ×3 at 0.0000 0.4207 0.5000
Al ×3 at 0.0000 0.7684 0.0000
Ni ×1 at 0.0000 0.0000 0.5000
Ru ×2 at 0.3333 0.6667 0.0000
Volume 161.6 Å³ per formula unit, formation energy −95 kcal/mol

---

Ni3AlSb
Space group P-6m2 (No. 187), 5 atoms in the conventional cell
Cell: a = 4.091 Å, c = 4.939 Å
Al ×1 at 0.6667 0.3333 0.0000
Ni ×2 at 0.0000 0.0000 0.7551
Ni ×1 at 0.6667 0.3333 0.5000
Sb ×1 at 0.3333 0.6667 0.5000
Volume 71.6 Å³ per formula unit, formation energy −29 kcal/mol